# Crystal structures (calculated, ±1.5 kcal/mol per atom)

### LiThRh2
Space group Fm-3m (No. 225), 16 atoms in the conventional cell
Cell: a = 6.559 Å
Li ×4; neighbours 8 Rh at 2.84 Å, 6 Th at 3.28 Å
Th ×4; neighbours 8 Rh at 2.84 Å, 6 Li at 3.28 Å, 12 Th at 4.64 Å
Rh ×8; neighbours 4 Li at 2.84 Å, 4 Th at 2.84 Å, 6 Rh at 3.28 Å
Volume 70.6 Å³ per formula unit, formation energy -51 kcal/mol

---

### Li2RhTl
Space group P4/mmm (No. 123), 4 atoms in the conventional cell
Cell: a = 3.876 Å, c = 4.048 Å
Li ×2; neighbours 4 Li at 2.74 Å, 4 Tl at 2.80 Å, 4 Rh at 2.80 Å
Tl ×1; neighbours 4 Rh at 2.74 Å, 8 Li at 2.80 Å
Rh ×1; neighbours 4 Tl at 2.74 Å, 8 Li at 2.80 Å
Volume 60.8 Å³ per formula unit, formation energy -20 kcal/mol